# Relaxed crystal structures (computed, from a machine-learned potential, ±0.05 eV/atom)

Mo3NO9
Space group P-1 (No. 2), 26 atoms in the conventional cell
Cell: a = 6.272 Å, b = 7.802 Å, c = 8.084 Å, α = 118.34 °, β = 91.08 °, γ = 90.21 °
Mo ×2 at 0.3596 0.8788 0.7460; neighbours 6 O at 1.68–2.45 Å
Mo ×2 at 0.7097 0.6542 0.8796; neighbours 6 O at 1.67–2.25 Å
Mo ×2 at 0.7512 0.1696 0.8742; neighbours 6 O at 1.66–2.32 Å
N ×2 at 0.8592 0.6613 0.3323
O ×2 at 0.9902 0.7489 0.0097; neighbours 2 Mo at 1.81–1.98 Å
O ×2 at 0.4128 0.6860 0.8365; neighbours 3 Mo at 1.93–2.32 Å
O ×2 at 0.4231 0.1521 0.8354; neighbours 3 Mo at 1.94–2.25 Å
O ×2 at 0.7889 0.5724 0.6596; neighbours 1 Mo at 1.67 Å
O ×2 at 0.8020 0.0705 0.6464; neighbours 1 Mo at 1.66 Å
O ×2 at 0.7038 0.9574 0.9165; neighbours 4 Mo at 1.87–2.45 Å
O ×2 at 0.4756 0.7697 0.5349; neighbours 1 Mo at 1.68 Å
O ×2 at 0.0950 0.8498 0.7015; neighbours 1 Mo at 1.68 Å
O ×2 at 0.6994 0.4456 0.9106; neighbours 2 Mo at 1.76–2.06 Å
Volume 174.0 Å³ per formula unit, formation energy -1.347 eV/atom

Mg3Al
Space group Pm-3m (No. 221), 4 atoms in the conventional cell
Cell: a = 4.365 Å
Mg ×3 at 0.0000 0.0000 0.5000; neighbours 4 Al at 3.09 Å, 8 Mg at 3.09 Å
Al ×1 at 0.5000 0.5000 0.5000; neighbours 12 Mg at 3.09 Å
Volume 83.2 Å³ per formula unit, formation energy 0.005 eV/atom
Same arrangement of atoms: LiPt3, Ir3Pb, Rb3Pu, Ag3In

MgNiCr2Fe3P6O24
Space group P1 (No. 1), 37 atoms in the conventional cell
Cell: a = 8.276 Å, b = 8.315 Å, c = 8.525 Å, α = 60.89 °, β = 61.48 °, γ = 62.29 °
Mg ×1 at 0.6286 0.2399 0.8708; neighbours 6 O at 2.00–2.36 Å
Cr ×1 at 0.0052 0.9949 0.0044; neighbours 6 O at 1.99–2.15 Å
Cr ×1 at 0.5008 0.5063 0.4871; neighbours 6 O at 2.06–2.36 Å
Fe ×1 at 0.1346 0.1450 0.1573; neighbours 6 O at 1.90–2.19 Å
Fe ×1 at 0.3557 0.3587 0.3567; neighbours 6 O at 1.90–2.06 Å
Fe ×1 at 0.6430 0.6514 0.6482; neighbours 6 O at 1.87–2.16 Å
Ni ×1 at 0.8677 0.8513 0.8388; neighbours 5 O at 1.92–2.08 Å
P ×1 at 0.7532 0.4368 0.0329; neighbours 4 O at 1.48–1.57 Å
P ×1 at 0.0530 0.7491 0.4520; neighbours 4 O at 1.49–1.58 Å
P ×1 at 0.4518 0.0551 0.7555; neighbours 4 O at 1.51–1.55 Å
P ×1 at 0.5405 0.9595 0.2637; neighbours 4 O at 1.50–1.58 Å
P ×1 at 0.9515 0.2517 0.5457; neighbours 4 O at 1.49–1.58 Å
P ×1 at 0.2383 0.5519 0.9665; neighbours 4 O at 1.50–1.56 Å
O ×1 at 0.3155 0.5034 0.1171; neighbours 1 P at 1.50 Å, 1 Fe at 1.90 Å
O ×1 at 0.4885 0.1008 0.3532; neighbours 1 P at 1.50 Å, 1 Fe at 1.91 Å
O ×1 at 0.9180 0.2388 0.0521; neighbours 1 P at 1.57 Å, 1 Cr at 1.99 Å, 1 Fe at 2.04 Å
O ×1 at 0.1043 0.3299 0.4987; neighbours 1 P at 1.49 Å, 1 Fe at 1.90 Å
O ×1 at 0.8151 0.6090 0.9551; neighbours 1 P at 1.48 Å, 1 Ni at 1.92 Å
O ×1 at 0.6049 0.4208 0.2312; neighbours 1 P at 1.53 Å, 1 Fe at 2.00 Å, 1 Cr at 2.27 Å
O ×1 at 0.0528 0.9073 0.2500; neighbours 1 P at 1.58 Å, 1 Cr at 2.03 Å, 1 Fe at 2.05 Å
O ×1 at 0.2569 0.6001 0.4192; neighbours 1 P at 1.55 Å, 1 Fe at 2.02 Å, 1 Cr at 2.06 Å
O ×1 at 0.3883 0.0103 0.1824; neighbours 1 P at 1.52 Å, 1 Fe at 1.93 Å
O ×1 at 0.4284 0.2528 0.5958; neighbours 1 P at 1.54 Å, 1 Fe at 2.06 Å, 1 Cr at 2.10 Å
O ×1 at 0.7317 0.9809 0.0908; neighbours 1 P at 1.58 Å, 1 Cr at 2.06 Å, 1 Mg at 2.18 Å
O ×1 at 0.9819 0.1840 0.3968; neighbours 1 P at 1.50 Å, 1 Fe at 1.92 Å
O ×1 at 0.0293 0.8253 0.5902; neighbours 1 P at 1.49 Å, 1 Ni at 1.95 Å
O ×1 at 0.2530 0.0526 0.9135; neighbours 1 P at 1.55 Å, 1 Cr at 2.02 Å, 1 Fe at 2.19 Å
O ×1 at 0.5697 0.7518 0.4065; neighbours 1 P at 1.54 Å, 1 Cr at 2.08 Å, 1 Fe at 2.09 Å
O ×1 at 0.5988 0.0436 0.8235; neighbours 1 P at 1.53 Å, 1 Mg at 2.00 Å, 1 Ni at 2.07 Å
O ×1 at 0.7399 0.3956 0.5802; neighbours 1 P at 1.58 Å, 1 Mg at 2.11 Å, 1 Cr at 2.12 Å, 1 Fe at 2.16 Å
O ×1 at 0.9314 0.1005 0.7541; neighbours 1 P at 1.58 Å, 1 Ni at 2.07 Å, 1 Cr at 2.15 Å, 1 Mg at 2.16 Å
O ×1 at 0.4068 0.5469 0.7767; neighbours 1 P at 1.56 Å, 1 Fe at 2.09 Å, 1 Cr at 2.36 Å, 1 Mg at 2.36 Å
O ×1 at 0.1577 0.3978 0.0133; neighbours 1 P at 1.51 Å, 1 Fe at 1.90 Å
O ×1 at 0.8932 0.6693 0.5113; neighbours 1 P at 1.52 Å, 1 Fe at 1.87 Å
O ×1 at 0.0876 0.7547 0.9461; neighbours 1 P at 1.55 Å, 1 Cr at 2.02 Å, 1 Ni at 2.08 Å
O ×1 at 0.5190 0.8824 0.6988; neighbours 1 P at 1.51 Å, 1 Fe at 1.87 Å
O ×1 at 0.6816 0.4397 0.8935; neighbours 1 P at 1.55 Å, 1 Mg at 2.02 Å, 1 Fe at 2.03 Å
Volume 429.1 Å³ per formula unit, formation energy -2.283 eV/atom

CaSnS3
Space group Pnma (No. 62), 20 atoms in the conventional cell
Cell: a = 8.211 Å, b = 3.773 Å, c = 13.589 Å
Ca ×4 at 0.0661 0.7500 0.6813; neighbours 9 S at 2.93–3.55 Å
Sn ×4 at 0.3227 0.7500 0.4443; neighbours 6 S at 2.44–2.58 Å
S ×4 at 0.4810 0.7500 0.6079; neighbours 3 Sn at 2.57 Å, 2 Ca at 2.95–3.55 Å
S ×4 at 0.3534 0.7500 0.0111; neighbours 2 Sn at 2.54 Å, 3 Ca at 3.06–3.14 Å
S ×4 at 0.2000 0.7500 0.2810; neighbours 1 Sn at 2.44 Å, 4 Ca at 2.93–3.01 Å
Volume 105.2 Å³ per formula unit, formation energy -1.244 eV/atom

MgGa
Space group Amm2 (No. 38), 12 atoms in the conventional cell
Cell: a = 5.050 Å, b = 3.130 Å, c = 14.860 Å
Mg ×2 at 0.5000 0.0000 0.0086; neighbours 6 Ga at 2.84–3.06 Å, 6 Mg at 3.09–3.14 Å
Mg ×2 at 0.5000 0.0000 0.3257; neighbours 4 Ga at 2.82–3.00 Å, 8 Mg at 3.11–3.14 Å
Mg ×2 at 0.0000 0.5000 0.3888; neighbours 4 Ga at 2.98–3.00 Å, 8 Mg at 3.09–3.13 Å
Ga ×2 at 0.5000 0.5000 0.1678; neighbours 4 Mg at 2.82–2.84 Å, 2 Ga at 3.00 Å
Ga ×2 at 0.0000 0.5000 0.0592; neighbours 4 Ga at 2.81–3.00 Å, 6 Mg at 2.98–3.06 Å
Ga ×2 at 0.0000 0.0000 0.2164; neighbours 2 Ga at 2.81 Å, 4 Mg at 3.00 Å
Volume 39.1 Å³ per formula unit, formation energy -0.044 eV/atom

LaOs4As12
Space group Im-3 (No. 204), 34 atoms in the conventional cell
Cell: a = 8.524 Å
La ×2 at 0.5000 0.5000 0.5000; neighbours 12 As at 3.24 Å, 8 Os at 3.69 Å
As ×24 at 0.8511 0.0000 0.3496; neighbours 2 Os at 2.45 Å, 2 As at 2.54–2.56 Å, 1 La at 3.24 Å
Os ×8 at 0.7500 0.7500 0.2500; neighbours 6 As at 2.45 Å, 2 La at 3.69 Å
Volume 309.7 Å³ per formula unit, formation energy -0.434 eV/atom
Same arrangement of atoms: ThRu4P12, LaOs4Sb12, ThPt4Ge12, CeRu4P12

NaTl2In
Space group P1 (No. 1), 4 atoms in the conventional cell
Cell: a = 3.410 Å, b = 5.675 Å, c = 5.742 Å, α = 99.15 °, β = 90.18 °, γ = 107.17 °
Na ×1 at 0.9999 0.8750 0.9892; neighbours 7 Tl at 3.21–3.36 Å, 3 In at 3.35 Å, 2 Na at 3.41 Å
Tl ×1 at 0.4995 0.8734 0.4866; neighbours 3 In at 3.20–3.28 Å, 4 Na at 3.32–3.36 Å, 5 Tl at 3.34–3.41 Å
Tl ×1 at 0.2515 0.3765 0.7617; neighbours 3 Na at 3.21–3.28 Å, 4 In at 3.33–3.35 Å, 5 Tl at 3.34–3.41 Å
In ×1 at 0.7490 0.3752 0.2625; neighbours 7 Tl at 3.20–3.35 Å, 3 Na at 3.35 Å, 2 In at 3.41 Å
Volume 104.6 Å³ per formula unit, formation energy -0.072 eV/atom

LiVSO4F3
Space group Pna2_1 (No. 33), 40 atoms in the conventional cell
Cell: a = 7.059 Å, b = 7.347 Å, c = 10.112 Å
Li ×4 at 0.2447 0.1725 0.2496; neighbours 2 O at 1.87–2.12 Å, 2 F at 2.00–2.09 Å
V ×4 at 0.0378 0.2442 0.9919; neighbours 4 F at 1.70–1.94 Å, 2 O at 1.85–1.99 Å
S ×4 at 0.1963 0.3999 0.5133; neighbours 4 O at 1.42–1.55 Å
O ×4 at 0.0513 0.5279 0.4456; neighbours 1 S at 1.55 Å, 1 V at 1.85 Å
O ×4 at 0.1624 0.0301 0.0760; neighbours 1 S at 1.52 Å, 1 V at 1.99 Å, 1 Li at 2.12 Å
O ×4 at 0.2161 0.7990 0.9081; neighbours 1 S at 1.44 Å, 1 Li at 1.87 Å
O ×4 at 0.1051 0.3003 0.6147; neighbours 1 S at 1.42 Å
F ×4 at 0.9982 0.7062 0.6702; neighbours 1 V at 1.86 Å, 2 Li at 2.00–2.09 Å
F ×4 at 0.0565 0.1423 0.8418; neighbours 1 V at 1.70 Å
F ×4 at 0.2177 0.8536 0.4976; neighbours 2 V at 1.91–1.94 Å
Volume 131.1 Å³ per formula unit, formation energy -2.247 eV/atom


# Median bond lengths in relaxed crystals

- Mo(VI)–N: neighbours 4, average length, median 1.87 Å, average length, middle 80% 1.84–1.91 Å, crystals 23, example Li6MoN4


# Mo3NO9 polymorphs (±8 kJ/mol)

1) P-1, 182.9 Å³ per formula unit, energy above the lowest 0.0 kJ/mol
   Mo: 6 O at 1.67–2.37 Å
   N: 1 N at 1.10 Å
   O: 1 to 3 Mo at 1.67–2.37 Å
2) P-1, 174.0 Å³ per formula unit, energy above the lowest 552.1 kJ/mol
   Mo: 6 O at 1.66–2.45 Å
   O: 1 to 4 Mo at 1.66–2.45 Å
3) P1, 183.0 Å³ per formula unit, energy above the lowest 0.0 kJ/mol
   Mo: 6 O at 1.67–2.38 Å
   N: 1 N at 1.10 Å
   O: 1 to 3 Mo at 1.67–2.38 Å


# Mo15N16 polymorphs (±20 kJ/mol)

A) Cm, 313.1 Å³ per formula unit, relative energy 2.1 kJ/mol; a = 9.923 Å, b = 11.370 Å, c = 7.443 Å, β = 131.8 °
   Mo: 6 N at 2.08–2.27 Å, 4 to 6 Mo at 2.64–2.89 Å
   N: 5 to 6 Mo at 2.08–2.27 Å

B) Cm, 313.0 Å³ per formula unit, relative energy 0.0 kJ/mol; a = 11.098 Å, b = 11.378 Å, c = 9.916 Å, β = 90.1 °
   Mo: 6 N at 2.06–2.28 Å, 4 to 6 Mo at 2.63–2.89 Å
   N: 5 to 6 Mo at 2.06–2.28 Å


# Mo2N2O7 polymorphs (±1.7 kcal/mol)

1) P1, 166.8 Å³ per formula unit, relative energy 32.8 kcal/mol; a = 5.368 Å, b = 7.755 Å, c = 8.371 Å, α = 92.3 °, β = 97.4 °, γ = 104.5 °
   Mo: 5 to 6 O at 1.69–2.24 Å, 0 to 1 N at 2.15 Å
   N: 0 to 1 N at 1.10 Å, 0 to 1 O at 1.18 Å, 0 to 1 Mo at 2.15 Å
   O: 1 to 2 Mo at 1.69–2.24 Å, 0 to 1 N at 1.18 Å, 0 to 1 O at 1.55 Å

2) P-1, 182.3 Å³ per formula unit, relative energy 0.0 kcal/mol; a = 6.104 Å, b = 7.943 Å, c = 8.094 Å, α = 92.7 °, β = 101.0 °, γ = 107.7 °
   Mo: 4 to 5 O at 1.67–2.19 Å
   N: 0 to 1 N at 1.10 Å, 0 to 1 O at 1.15 Å
   O: 0 to 2 Mo at 1.67–2.19 Å, 0 to 1 N at 1.15 Å


# Mo3N2O11 polymorphs (±7 meV/atom)

A) P1, 222.4 Å³ per formula unit, relative energy 0 meV/atom; a = 5.599 Å, b = 8.091 Å, c = 9.979 Å, α = 97.8 °, β = 96.6 °, γ = 90.1 °
   Mo: 4 O at 1.66–2.16 Å, 0 to 1 N at 2.05 Å, 0 to 1 Mo at 2.80 Å
   N: 1 O at 1.38 Å, 1 N at 1.52 Å, 1 Mo at 2.05 Å
   O: 0 to 1 N at 1.38 Å, 0 to 3 Mo at 1.66–2.16 Å, 0 to 2 O at 1.26 Å

B) P2_1, 181.5 Å³ per formula unit, relative energy 22 meV/atom; a = 5.710 Å, b = 8.397 Å, c = 7.644 Å, β = 98.0 °
   Mo: 4 to 6 O at 1.76–2.23 Å, 0 to 2 N at 1.74–2.11 Å
   N: 1 O at 1.24–1.29 Å, 1 to 2 Mo at 1.74–2.11 Å
   O: 0 to 1 N at 1.24–1.29 Å, 1 to 3 Mo at 1.76–2.23 Å, 0 to 1 O at 1.35–1.45 Å